Crystal structures (computed, ±0.05 eV/atom)

### SrCaGe
Space group Pnma (No. 62), 12 atoms in the conventional cell
Cell: a = 8.098 Å, b = 4.918 Å, c = 9.130 Å
Sr ×4 at 0.0218 0.2500 0.1780
Ca ×4 at 0.3528 0.7500 0.0727
Ge ×4 at 0.7336 0.7500 0.1072
Volume 90.9 Å³ per formula unit, formation energy -0.663 eV/atom

---

### CaZn2Ge2
Space group I4/mmm (No. 139), 10 atoms in the conventional cell
Cell: a = 4.252 Å, c = 10.646 Å
Ca ×2 at 0.0000 0.0000 0.0000
Zn ×4 at 0.0000 0.5000 0.7500
Ge ×4 at 0.5000 0.5000 0.8828
Volume 96.2 Å³ per formula unit, formation energy -0.340 eV/atom
Same arrangement of atoms: CaCo2P2, CaCo2Ge2, UAu2Si2, Mg2EuGa2

---

### Ca2ZnGe
Space group Fm-3m (No. 225), 16 atoms in the conventional cell
Cell: a = 7.261 Å
Ca ×8 at 0.7500 0.7500 0.7500
Zn ×4 at 0.0000 0.5000 0.5000
Ge ×4 at 0.0000 0.5000 0.0000
Volume 95.7 Å³ per formula unit, formation energy -0.440 eV/atom
Same arrangement of atoms: LiPm2Ga, LiHo2Ru, Ac2CdHg, Tm2RuGa

---

### CaZnGe
Space group P6_3/mmc (No. 194), 6 atoms in the conventional cell
Cell: a = 4.270 Å, c = 8.169 Å
Ca ×2 at 0.0000 0.0000 0.0000
Zn ×2 at 0.3333 0.6667 0.2500
Ge ×2 at 0.3333 0.6667 0.7500
Volume 64.5 Å³ per formula unit, formation energy -0.558 eV/atom
Same arrangement of atoms: SrCuAs, EuCuBi, CeRhAs, SrCuSb

---

### CaH2
Space group Pnma (No. 62), 12 atoms in the conventional cell
Cell: a = 5.875 Å, b = 3.541 Å, c = 6.731 Å
Ca ×4 at 0.7393 0.7500 0.6107
H ×4 at 0.4740 0.7500 0.1759
H ×4 at 0.6440 0.2500 0.4275
Volume 35.0 Å³ per formula unit, formation energy -0.636 eV/atom

---

### CaH2
Space group P6_3/mmc (No. 194), 6 atoms in the conventional cell
Cell: a = 3.783 Å, c = 5.309 Å
Ca ×2 at 0.3333 0.6667 0.7500
H ×2 at 0.6667 0.3333 0.7500
H ×2 at 0.0000 0.0000 0.5000
Volume 32.9 Å³ per formula unit, formation energy -0.567 eV/atom
Same arrangement of atoms: Cs2S, K2S

---

### CaH3
Space group Fm-3m (No. 225), 16 atoms in the conventional cell
Cell: a = 5.228 Å
Ca ×4 at 0.0000 0.0000 0.0000
H ×8 at 0.7500 0.7500 0.7500
H ×4 at 0.5000 0.0000 0.0000
Volume 35.7 Å³ per formula unit, formation energy -0.041 eV/atom
Same arrangement of atoms: YbF3

---

### Ca2HI2
Space group P-4m2 (No. 115), 5 atoms in the conventional cell
Cell: a = 4.017 Å, c = 8.757 Å
Ca ×2 at 0.5000 0.0000 0.6465
H ×1 at 0.0000 0.0000 0.5000
I ×2 at 0.5000 0.0000 0.1782
Volume 141.3 Å³ per formula unit, formation energy -1.185 eV/atom
Same arrangement of atoms: Np2I2O

---

Crystal structures (±5 kJ/mol per atom)

CaH24N8I2
Space group Pnma (No. 62), 140 atoms in the conventional cell
Cell: a = 12.185 Å, b = 7.727 Å, c = 16.693 Å
Ca ×4 at 0.7396 0.7500 0.1398; neighbours 8 N at 2.57–2.72 Å
H ×8 at 0.6137 0.4218 0.0836; neighbours 1 N at 1.02 Å
H ×8 at 0.5892 0.4266 0.1798; neighbours 1 N at 1.02 Å
H ×8 at 0.5246 0.5565 0.1191; neighbours 1 N at 1.02 Å
H ×8 at 0.8892 0.4519 0.2204; neighbours 1 N at 1.02 Å
H ×8 at 0.8510 0.5830 0.2918; neighbours 1 N at 1.02 Å
H ×8 at 0.7647 0.4472 0.2552; neighbours 1 N at 1.02 Å
H ×8 at 0.8162 0.4414 0.0356; neighbours 1 N at 1.02 Å
H ×8 at 0.8878 0.6003 0.0015; neighbours 1 N at 1.02 Å
H ×8 at 0.9306 0.4921 0.0793; neighbours 1 N at 1.02 Å
H ×8 at 0.6757 0.6447 0.9603; neighbours 1 N at 1.02 Å
H ×4 at 0.5715 0.7500 0.9963; neighbours 1 N at 1.02 Å
H ×8 at 0.5727 0.6444 0.2864; neighbours 1 N at 1.02 Å
H ×4 at 0.6736 0.7500 0.3254; neighbours 1 N at 1.02 Å
I ×4 at 0.3434 0.7500 0.0582
I ×4 at 0.9200 0.7500 0.8344
N ×8 at 0.5992 0.5026 0.1306; neighbours 3 H at 1.02 Å, 1 Ca at 2.57 Å
N ×8 at 0.8265 0.5289 0.2392; neighbours 3 H at 1.02 Å, 1 Ca at 2.61 Å
N ×8 at 0.8626 0.5439 0.0534; neighbours 3 H at 1.02 Å, 1 Ca at 2.62 Å
N ×4 at 0.6549 0.7500 0.9935; neighbours 3 H at 1.02 Å, 1 Ca at 2.65 Å
N ×4 at 0.6210 0.7500 0.2780; neighbours 3 H at 1.02 Å, 1 Ca at 2.72 Å
Volume 392.9 Å³ per formula unit, formation energy -1689 kJ/mol

CaH14I10O7
Space group P-1 (No. 2), 64 atoms in the conventional cell
Cell: a = 9.489 Å, b = 9.821 Å, c = 14.645 Å, α = 86.96 °, β = 89.64 °, γ = 70.72 °
Ca ×2 at 0.2254 0.6338 0.7537; neighbours 7 O at 2.36–2.40 Å
H ×2 at 0.4485 0.3302 0.7873; neighbours 1 O at 0.96 Å
H ×2 at 0.5314 0.4324 0.8155; neighbours 1 O at 0.96 Å
H ×2 at 0.1329 0.3724 0.7055; neighbours 1 O at 0.97 Å
H ×2 at 0.0486 0.4366 0.7922; neighbours 1 O at 0.96 Å
H ×2 at 0.3357 0.6818 0.9410; neighbours 1 O at 0.97 Å
H ×2 at 0.3853 0.7818 0.8733; neighbours 1 O at 0.97 Å
H ×2 at 0.9309 0.7549 0.8506; neighbours 1 O at 0.96 Å
H ×2 at 0.0403 0.6801 0.9293; neighbours 1 O at 0.97 Å
H ×2 at 0.3556 0.8286 0.6421; neighbours 1 O at 0.96 Å
H ×2 at 0.2360 0.9410 0.6951; neighbours 1 O at 0.96 Å
H ×2 at 0.9155 0.7646 0.6573; neighbours 1 O at 0.97 Å
H ×2 at 0.0264 0.8357 0.6161; neighbours 1 O at 0.96 Å
H ×2 at 0.2820 0.5894 0.5503; neighbours 1 O at 0.96 Å
H ×2 at 0.4077 0.4694 0.6027; neighbours 1 O at 0.96 Å
I ×2 at 0.9556 0.9306 0.1465; neighbours 1 I at 2.76 Å
I ×2 at 0.2432 0.9403 0.1464; neighbours 2 I at 2.76–3.29 Å
I ×2 at 0.5891 0.9417 0.1446; neighbours 2 I at 3.03–3.29 Å
I ×2 at 0.6951 0.6947 0.0177; neighbours 2 I at 2.83–3.03 Å
I ×2 at 0.7920 0.4409 0.9193; neighbours 1 I at 2.83 Å
I ×2 at 0.7817 0.8069 0.4321; neighbours 1 I at 2.80 Å
I ×2 at 0.4814 0.8235 0.4311; neighbours 2 I at 2.80–3.14 Å
I ×2 at 0.1451 0.8417 0.4285; neighbours 2 I at 3.07–3.14 Å
I ×2 at 0.2383 0.5350 0.3596; neighbours 2 I at 2.81–3.07 Å
I ×2 at 0.3361 0.2573 0.2917; neighbours 1 I at 2.81 Å
O ×2 at 0.4478 0.4286 0.7798; neighbours 2 H at 0.96 Å, 1 Ca at 2.40 Å
O ×2 at 0.1273 0.4409 0.7515; neighbours 2 H at 0.96 Å, 1 Ca at 2.37 Å
O ×2 at 0.3534 0.6979 0.8770; neighbours 2 H at 0.97 Å, 1 Ca at 2.40 Å
O ×2 at 0.0285 0.6855 0.8636; neighbours 2 H at 0.96 Å, 1 Ca at 2.40 Å
O ×2 at 0.2740 0.8396 0.6837; neighbours 2 H at 0.96 Å, 1 Ca at 2.39 Å
O ×2 at 0.0162 0.7667 0.6627; neighbours 2 H at 0.96 Å, 1 Ca at 2.36 Å
O ×2 at 0.3302 0.5611 0.6093; neighbours 2 H at 0.96 Å, 1 Ca at 2.37 Å
Volume 643.1 Å³ per formula unit, formation energy -2849 kJ/mol

CaH14I2O7
Space group P2_1/c (No. 14), 192 atoms in the conventional cell
Cell: a = 9.563 Å, b = 16.094 Å, c = 15.044 Å, β = 92.84 °
Ca ×4 at 0.5331 0.8989 0.2549; neighbours 8 O at 2.36–2.58 Å
Ca ×4 at 0.9474 0.8470 0.2342; neighbours 8 O at 2.36–2.57 Å
H ×4 at 0.0382 0.9979 0.1310; neighbours 1 O at 0.97 Å
H ×4 at 0.7255 0.8818 0.0997; neighbours 1 O at 0.97 Å
H ×4 at 0.7615 0.9703 0.1320; neighbours 1 O at 0.97 Å
H ×4 at 0.6069 0.0792 0.2988; neighbours 1 O at 0.97 Å
H ×4 at 0.0485 0.8639 0.4318; neighbours 1 O at 0.97 Å
H ×4 at 0.2883 0.9936 0.3261; neighbours 1 O at 0.97 Å
H ×4 at 0.1901 0.7483 0.1647; neighbours 1 O at 0.97 Å
H ×4 at 0.4468 0.8899 0.0565; neighbours 1 O at 0.97 Å
H ×4 at 0.7178 0.7793 0.3595; neighbours 1 O at 0.97 Å
H ×4 at 0.8790 0.6638 0.1972; neighbours 1 O at 0.97 Å
H ×4 at 0.7643 0.8667 0.3896; neighbours 1 O at 0.97 Å
H ×4 at 0.1271 0.9254 0.0981; neighbours 1 O at 0.97 Å
H ×4 at 0.9629 0.8196 0.0337; neighbours 1 O at 0.97 Å
H ×4 at 0.4479 0.7443 0.3528; neighbours 1 O at 0.97 Å
H ×4 at 0.3578 0.8141 0.3886; neighbours 1 O at 0.97 Å
H ×4 at 0.9544 0.0104 0.3484; neighbours 1 O at 0.97 Å
H ×4 at 0.2444 0.7804 0.2569; neighbours 1 O at 0.97 Å
H ×4 at 0.5181 0.9193 0.4570; neighbours 1 O at 0.97 Å
H ×4 at 0.5991 0.9976 0.4305; neighbours 1 O at 0.97 Å
H ×4 at 0.2336 0.9632 0.2325; neighbours 1 O at 0.97 Å
H ×4 at 0.5798 0.0735 0.1972; neighbours 1 O at 0.97 Å
H ×4 at 0.6648 0.7311 0.2052; neighbours 1 O at 0.97 Å
H ×4 at 0.5284 0.7351 0.1448; neighbours 1 O at 0.97 Å
H ×4 at 0.8818 0.6730 0.2992; neighbours 1 O at 0.97 Å
H ×4 at 0.8987 0.7372 0.0658; neighbours 1 O at 0.97 Å
H ×4 at 0.3919 0.9716 0.0948; neighbours 1 O at 0.97 Å
H ×4 at 0.0959 0.7786 0.3976; neighbours 1 O at 0.97 Å
H ×4 at 0.8265 0.0180 0.2816; neighbours 1 O at 0.97 Å
I ×4 at 0.6210 0.8644 0.9207
I ×4 at 0.8490 0.5821 0.0542
I ×4 at 0.6670 0.3424 0.9425
I ×4 at 0.8749 0.3854 0.5804
O ×4 at 0.7411 0.8339 0.3366; neighbours 2 H at 0.97 Å, 2 Ca at 2.51–2.57 Å
O ×4 at 0.7408 0.9148 0.1533; neighbours 2 H at 0.97 Å, 2 Ca at 2.52–2.58 Å
O ×4 at 0.9208 0.7938 0.0841; neighbours 2 H at 0.97 Å, 1 Ca at 2.42 Å
O ×4 at 0.0848 0.9468 0.1507; neighbours 2 H at 0.97 Å, 1 Ca at 2.46 Å
O ×4 at 0.3148 0.9638 0.2738; neighbours 2 H at 0.97 Å, 1 Ca at 2.36 Å
O ×4 at 0.0615 0.8325 0.3781; neighbours 2 H at 0.97 Å, 1 Ca at 2.39 Å
O ×4 at 0.1629 0.7797 0.2158; neighbours 2 H at 0.97 Å, 1 Ca at 2.36 Å
O ×4 at 0.5871 0.7668 0.1869; neighbours 2 H at 0.97 Å, 1 Ca at 2.43 Å
O ×4 at 0.9002 0.9806 0.3024; neighbours 2 H at 0.97 Å, 1 Ca at 2.43 Å
O ×4 at 0.5431 0.9520 0.4062; neighbours 2 H at 0.97 Å, 1 Ca at 2.43 Å
O ×4 at 0.4169 0.9150 0.1110; neighbours 2 H at 0.97 Å, 1 Ca at 2.40 Å
O ×4 at 0.6182 0.0426 0.2481; neighbours 2 H at 0.97 Å, 1 Ca at 2.46 Å
O ×4 at 0.3992 0.7950 0.3346; neighbours 2 H at 0.97 Å, 1 Ca at 2.45 Å
O ×4 at 0.8602 0.7030 0.2445; neighbours 2 H at 0.97 Å, 1 Ca at 2.47 Å
Volume 289.1 Å³ per formula unit, formation energy -2867 kJ/mol

CaH12I2O12
Space group Fdd2 (No. 43), 216 atoms in the conventional cell
Cell: a = 14.687 Å, b = 22.796 Å, c = 6.314 Å
Ca ×8 at 0.7500 0.2500 0.9322; neighbours 8 O at 2.44–2.50 Å
H ×16 at 0.5272 0.1203 0.4742; neighbours 1 O at 0.98 Å
H ×16 at 0.5496 0.2779 0.9231; neighbours 1 O at 0.97 Å
H ×16 at 0.5682 0.4593 0.7483; neighbours 1 O at 0.98 Å
H ×16 at 0.5760 0.2759 0.1594; neighbours 1 O at 0.98 Å
H ×16 at 0.6186 0.1004 0.5692; neighbours 1 O at 0.98 Å
H ×16 at 0.6253 0.0121 0.3083; neighbours 1 O at 0.97 Å
I ×16 at 0.5164 0.1399 0.9964; neighbours 3 O at 1.80 Å
O ×16 at 0.5138 0.3438 0.7684; neighbours 1 I at 1.81 Å
O ×16 at 0.5254 0.4344 0.4862; neighbours 1 I at 1.80 Å, 1 Ca at 2.46 Å
O ×16 at 0.5529 0.0986 0.5947; neighbours 2 H at 0.98 Å, 1 Ca at 2.44 Å
O ×16 at 0.5794 0.3231 0.3760; neighbours 1 I at 1.81 Å
O ×16 at 0.5849 0.2553 0.0247; neighbours 2 H at 0.97 Å, 1 Ca at 2.50 Å
O ×16 at 0.5966 0.4778 0.8709; neighbours 2 H at 0.97 Å, 1 Ca at 2.48 Å
Volume 264.2 Å³ per formula unit, formation energy -2975 kJ/mol

Ca2H26I4O13
Space group C2/c (No. 15), 180 atoms in the conventional cell
Cell: a = 16.384 Å, b = 8.334 Å, c = 17.868 Å, β = 111.71 °
Ca ×8 at 0.3944 0.7970 0.1546; neighbours 8 O at 2.35–2.61 Å
H ×8 at 0.4039 0.9563 0.0104; neighbours 1 O at 0.97 Å
H ×8 at 0.5331 0.5347 0.2288; neighbours 1 O at 0.98 Å
H ×8 at 0.4079 0.4752 0.0762; neighbours 1 O at 0.97 Å
H ×8 at 0.3164 0.4745 0.0826; neighbours 1 O at 0.97 Å
H ×8 at 0.3026 0.6743 0.2698; neighbours 1 O at 0.97 Å
H ×8 at 0.2022 0.8186 0.1059; neighbours 1 O at 0.97 Å
H ×8 at 0.9441 0.2962 0.9998; neighbours 1 O at 0.97 Å
H ×8 at 0.2096 0.8815 0.0278; neighbours 1 O at 0.97 Å
H ×8 at 0.3253 0.1358 0.1273; neighbours 1 O at 0.97 Å
H ×8 at 0.4232 0.1577 0.1389; neighbours 1 O at 0.97 Å
H ×8 at 0.2751 0.5567 0.1975; neighbours 1 O at 0.97 Å
H ×8 at 0.4180 0.8726 0.3331; neighbours 1 O at 0.97 Å
H ×8 at 0.4396 0.0193 0.2932; neighbours 1 O at 0.97 Å
I ×8 at 0.1879 0.3173 0.0943
I ×8 at 0.5576 0.3128 0.1394
O ×8 at 0.3118 0.6488 0.2206; neighbours 2 H at 0.97 Å, 1 Ca at 2.44 Å
O ×8 at 0.4443 0.9030 0.2944; neighbours 2 H at 0.97 Å, 2 Ca at 2.49–2.61 Å
O ×4 at 0.5000 0.6069 0.2500; neighbours 2 H at 0.98 Å, 2 Ca at 2.50 Å
O ×8 at 0.3601 0.5454 0.0752; neighbours 2 H at 0.97 Å, 1 Ca at 2.48 Å
O ×8 at 0.2440 0.8381 0.0804; neighbours 2 H at 0.97 Å, 1 Ca at 2.35 Å
O ×8 at 0.4287 0.8580 0.0386; neighbours 2 H at 0.97 Å, 1 Ca at 2.39 Å
O ×8 at 0.3813 0.0808 0.1443; neighbours 2 H at 0.97 Å, 1 Ca at 2.38 Å
Volume 566.7 Å³ per formula unit, formation energy -5416 kJ/mol

NaCaIrH6
Space group F-43m (No. 216), 36 atoms in the conventional cell
Cell: a = 7.142 Å
Na ×4 at 0.7500 0.2500 0.7500; neighbours 12 H at 2.53 Å
Ca ×4 at 0.7500 0.7500 0.7500; neighbours 12 H at 2.53 Å
H ×24 at 0.7330 0.0000 0.5000; neighbours 1 Ir at 1.66 Å, 2 Na at 2.53 Å, 2 Ca at 2.53 Å
Ir ×4 at 0.0000 0.0000 0.0000; neighbours 6 H at 1.66 Å
Volume 91.1 Å³ per formula unit, formation energy -495 kJ/mol

KCaH3
Space group Pnma (No. 62), 20 atoms in the conventional cell
Cell: a = 6.250 Å, b = 8.827 Å, c = 6.245 Å
K ×4 at 0.0190 0.7500 0.5037; neighbours 9 H at 2.77–3.37 Å
Ca ×4 at 0.0000 0.5000 0.0000; neighbours 6 H at 2.24 Å
H ×4 at 0.9845 0.7500 0.0620; neighbours 2 Ca at 2.24 Å, 3 K at 2.77–3.37 Å
H ×8 at 0.2191 0.4675 0.2810; neighbours 2 Ca at 2.24 Å, 3 K at 2.78–3.12 Å
Volume 86.1 Å³ per formula unit, formation energy -223 kJ/mol

K3Ca2Mg10H4Si16O48
Space group P1 (No. 1), 83 atoms in the conventional cell
Cell: a = 8.557 Å, b = 9.426 Å, c = 14.135 Å, α = 81.06 °, β = 88.28 °, γ = 65.19 °
K: neighbours 8 to 9 O at 2.52–3.23 Å
Ca: neighbours 6 to 8 O at 2.22–2.91 Å
Mg: neighbours 4 to 6 O at 1.87–2.51 Å
Si: neighbours 3 to 5 O at 1.57–1.89 Å, 0 to 2 Si at 2.31–2.66 Å, 0 to 1 H at 1.45 Å
H: neighbours 0 to 1 Si at 1.45 Å, 0 to 1 O at 0.97–1.01 Å
O: neighbours 0 to 2 Si at 1.57–1.89 Å, 0 to 2 Mg at 1.87–2.51 Å, 0 to 1 O at 1.33–1.51 Å, 0 to 2 K at 2.52–3.23 Å, 0 to 1 Ca at 2.22–2.91 Å, 0 to 1 H at 0.97–1.01 Å
Volume 1021.5 Å³ per formula unit, formation energy -21510 kJ/mol